Relaxed crystal structures (computed, ±0.07 eV per atom)

PuTaC2
Space group R-3m (No. 166), 12 atoms in the conventional cell
Cell: a = 3.269 Å, c = 16.726 Å
Pu ×3 at 0.6667 0.3333 0.3333; neighbours 6 C at 2.44 Å, 6 Pu at 3.27 Å, 6 Ta at 3.37 Å
Ta ×3 at 0.0000 0.0000 0.5000; neighbours 6 C at 2.26 Å, 6 Ta at 3.27 Å, 6 Pu at 3.37 Å
C ×6 at 0.6667 0.3333 0.5741; neighbours 3 Ta at 2.26 Å, 3 Pu at 2.44 Å
Volume 51.6 Å³ per formula unit, formation energy -2.34 eV per formula unit

PuUC2
Space group R-3m (No. 166), 12 atoms in the conventional cell
Cell: a = 3.545 Å, c = 17.127 Å
Pu ×3 at 0.6667 0.3333 0.3333; neighbours 6 C at 2.59 Å, 6 U at 3.51 Å, 6 Pu at 3.55 Å
U ×3 at 0.3333 0.6667 0.1667; neighbours 6 C at 2.41 Å, 6 Pu at 3.51 Å, 6 U at 3.55 Å
C ×6 at 0.0000 0.0000 0.2405; neighbours 3 U at 2.41 Å, 3 Pu at 2.59 Å
Volume 62.1 Å³ per formula unit, formation energy -1.52 eV per formula unit

PuU4C5
Space group R-3m (No. 166), 30 atoms in the conventional cell
Cell: a = 3.518 Å, c = 42.799 Å
Pu ×3 at 0.6667 0.3333 0.3333; neighbours 6 C at 2.57 Å, 6 U at 3.51 Å, 6 Pu at 3.52 Å
U ×6 at 0.3333 0.6667 0.0669; neighbours 6 C at 2.41–2.47 Å, 9 U at 3.50–3.52 Å, 3 Pu at 3.51 Å
U ×6 at 0.6667 0.3333 0.1336; neighbours 6 C at 2.48–2.50 Å, 12 U at 3.49–3.52 Å
C ×6 at 0.0000 0.0000 0.2965; neighbours 3 U at 2.41 Å, 3 Pu at 2.57 Å
C ×3 at 0.3333 0.6667 0.1667; neighbours 6 U at 2.48 Å
C ×6 at 0.6667 0.3333 0.2337; neighbours 6 U at 2.47–2.50 Å
Volume 152.9 Å³ per formula unit, formation energy -4.02 eV per formula unit

Pu2W2C3
Space group C2/m (No. 12), 14 atoms in the conventional cell
Cell: a = 11.837 Å, b = 3.259 Å, c = 5.658 Å, β = 112.73 °
Pu ×4 at 0.8932 0.5000 0.1876; neighbours 5 C at 2.42–2.53 Å, 7 W at 3.21–3.40 Å, 6 Pu at 3.26–3.88 Å
W ×4 at 0.6544 0.5000 0.3307; neighbours 4 C at 2.05–2.17 Å, 4 W at 2.85–3.26 Å, 7 Pu at 3.21–3.40 Å
C ×4 at 0.7509 0.5000 0.7439; neighbours 3 W at 2.11–2.17 Å, 3 Pu at 2.42–2.49 Å
C ×2 at 0.0000 0.0000 0.0000; neighbours 2 W at 2.05 Å, 4 Pu at 2.53 Å
Volume 100.6 Å³ per formula unit, formation energy -2.00 eV per formula unit

* * *

Relaxed crystal structures (±0.07 eV/atom)

Pu2W2C3
Space group C2/m (No. 12), 14 atoms in the conventional cell
Cell: a = 11.430 Å, b = 3.262 Å, c = 5.676 Å, β = 105.60 °
Pu ×4 at 0.6102 0.0000 0.8340; neighbours 5 C at 2.44–2.56 Å, 7 W at 3.21–3.40 Å, 6 Pu at 3.26–3.95 Å
W ×4 at 0.8479 0.0000 0.6231; neighbours 4 C at 2.04–2.13 Å, 4 W at 2.82–3.26 Å, 7 Pu at 3.21–3.40 Å
C ×2 at 0.0000 0.0000 0.5000; neighbours 2 W at 2.04 Å, 4 Pu at 2.56 Å
C ×4 at 0.7622 0.5000 0.7454; neighbours 3 W at 2.11–2.13 Å, 3 Pu at 2.44–2.53 Å
Volume 101.9 Å³ per formula unit, formation energy -0.224 eV/atom

PuZr4C5
Space group R-3m (No. 166), 30 atoms in the conventional cell
Cell: a = 3.346 Å, c = 41.198 Å
Pu ×3 at 0.3333 0.6667 0.6667; neighbours 6 C at 2.41 Å, 6 Pu at 3.35 Å, 6 Zr at 3.45 Å
Zr ×6 at 0.6667 0.3333 0.7361; neighbours 6 C at 2.33–2.39 Å, 9 Zr at 3.30–3.35 Å, 3 Pu at 3.45 Å
Zr ×6 at 0.0000 0.0000 0.8009; neighbours 6 C at 2.35–2.37 Å, 12 Zr at 3.30–3.35 Å
C ×6 at 0.3333 0.6667 0.9648; neighbours 3 Zr at 2.39 Å, 3 Pu at 2.41 Å
C ×3 at 0.6667 0.3333 0.8333; neighbours 6 Zr at 2.35 Å
C ×6 at 0.0000 0.0000 0.8989; neighbours 6 Zr at 2.33–2.37 Å
Volume 133.1 Å³ per formula unit, formation energy -0.860 eV/atom
Same arrangement of atoms: V4WC5, Ti4CrC5, Ce5BiSb4, UHf4C5

Pu4ZrC5
Space group R-3m (No. 166), 30 atoms in the conventional cell
Cell: a = 3.467 Å, c = 42.940 Å
Pu ×6 at 0.6667 0.3333 0.2311; neighbours 6 C at 2.46–2.49 Å, 3 Zr at 3.42 Å, 9 Pu at 3.47–3.55 Å
Pu ×6 at 0.0000 0.0000 0.2993; neighbours 6 C at 2.47 Å, 12 Pu at 3.47–3.55 Å
Zr ×3 at 0.3333 0.6667 0.1667; neighbours 6 C at 2.41 Å, 6 Pu at 3.42 Å, 6 Zr at 3.47 Å
C ×6 at 0.3333 0.6667 0.0677; neighbours 6 Pu at 2.47–2.49 Å
C ×3 at 0.0000 0.0000 0.0000; neighbours 6 Pu at 2.48 Å
C ×6 at 0.6667 0.3333 0.1353; neighbours 3 Zr at 2.41 Å, 3 Pu at 2.46 Å
Volume 149.0 Å³ per formula unit, formation energy -0.373 eV/atom
Same arrangement of atoms: Ta4WC5, Nb4WC5, Ti4WC5

RbC
Space group Pnma (No. 62), 16 atoms in the conventional cell
Cell: a = 9.270 Å, b = 4.705 Å, c = 9.634 Å
Rb ×4 at 0.4889 0.2500 0.3278; neighbours 5 C at 3.12–3.28 Å, 12 Rb at 3.76–4.87 Å
Rb ×4 at 0.8377 0.2500 0.5740; neighbours 7 C at 3.08–3.26 Å, 10 Rb at 3.76–4.71 Å
C ×4 at 0.1680 0.2500 0.6457; neighbours 1 C at 1.27 Å, 6 Rb at 3.13–3.28 Å
C ×4 at 0.2921 0.2500 0.5907; neighbours 1 C at 1.27 Å, 6 Rb at 3.08–3.26 Å
Volume 52.5 Å³ per formula unit, formation energy 0.142 eV/atom